# Crystal structure (computed, machine-learned potential, ±0.7 kcal/mol per atom)

PrSBr
Space group P2_1/c (No. 14), 12 atoms in the conventional cell
Cell: a = 6.941 Å, b = 7.055 Å, c = 6.875 Å, β = 99.42 °
Pr ×4 at 0.6829 0.0363 0.7899
S ×4 at 0.4454 0.2596 0.9920
Br ×4 at 0.9121 0.3894 0.7171
Volume 83.0 Å³ per formula unit, formation energy -161 kcal/mol